# Relaxed crystal structure (computed, machine-learned potential, ±0.05 eV/atom)

Tm2PtCu
Space group Fm-3m (No. 225), 16 atoms in the conventional cell
Cell: a = 6.805 Å
Tm ×8; neighbours 4 Pt at 2.95 Å, 4 Cu at 2.95 Å, 6 Tm at 3.40 Å
Cu ×4; neighbours 8 Tm at 2.95 Å
Pt ×4; neighbours 8 Tm at 2.95 Å
Volume 78.8 Å³ per formula unit, formation energy -0.786 eV/atom
Same arrangement of atoms: Yb2AuGe, Sc2ZnAl, Sm2ZnIn, Ac2CuGe